Crystal structures of TiCu2In (calculated, from a machine-learned potential, ±3 kJ/mol)

A) Fm-3m, 59.2 Å³ per formula unit, relative energy 0.0 kJ/mol; a = 6.185 Å
   Ti (0.000, 0.000, 0.000): 8 Cu at 2.68 Å, 6 In at 3.09 Å
   In (0.000, 0.500, 0.000): 8 Cu at 2.68 Å, 6 Ti at 3.09 Å
   Cu (0.750, 0.750, 0.750): 4 Ti at 2.68 Å, 4 In at 2.68 Å, 6 Cu at 3.09 Å
B) P4/mmm, 61.2 Å³ per formula unit, relative energy 57.1 kJ/mol; a = 3.154 Å, c = 6.152 Å
   Ti (0.500, 0.500, 0.500): 8 Cu at 2.65 Å, 2 In at 3.08 Å, 4 Ti at 3.15 Å
   In (0.500, 0.500, 0.000): 8 Cu at 2.77 Å, 2 Ti at 3.08 Å, 4 In at 3.15 Å
   Cu (0.000, 0.000, 0.732): 4 Ti at 2.65 Å, 4 In at 2.77 Å, 6 Cu at 2.86–3.30 Å

Relaxed crystal structures (±0.05 eV/atom)

### Ti2NiIn
Space group Fm-3m (No. 225), 16 atoms in the conventional cell
Cell: a = 6.392 Å
Ti ×8 at 0.7500 0.7500 0.2500; neighbours 4 Ni at 2.77 Å, 4 In at 2.77 Å, 6 Ti at 3.20 Å
In ×4 at 0.5000 0.5000 0.0000; neighbours 8 Ti at 2.77 Å, 6 Ni at 3.20 Å
Ni ×4 at 0.0000 0.0000 0.5000; neighbours 8 Ti at 2.77 Å, 6 In at 3.20 Å
Volume 65.3 Å³ per formula unit, formation energy -0.146 eV/atom
Same arrangement of atoms: HfRu2Sn, Hf2TcRe, LiPdZn2, Tm2RhPt

### FeH4SO4
Space group P-1 (No. 2), 40 atoms in the conventional cell
Cell: a = 4.952 Å, b = 6.083 Å, c = 14.394 Å, α = 89.97 °, β = 89.89 °, γ = 77.01 °
Fe ×2 at 0.8117 0.7180 0.4497; neighbours 4 O at 1.98–2.13 Å, 2 H at 2.08 Å
Fe ×2 at 0.6890 0.7820 0.9498; neighbours 4 O at 1.98–2.13 Å, 2 H at 2.08 Å
H ×2 at 0.0633 0.6414 0.3187
H ×2 at 0.4382 0.8580 0.8186
H ×2 at 0.0170 0.2228 0.1553; neighbours 1 Fe at 2.09 Å
H ×2 at 0.4812 0.2772 0.6555; neighbours 1 Fe at 2.09 Å
H ×2 at 0.4069 0.9690 0.8439
H ×2 at 0.0961 0.5310 0.3444
H ×2 at 0.0532 0.6778 0.8741; neighbours 1 Fe at 2.08 Å
H ×2 at 0.4482 0.8225 0.3738; neighbours 1 Fe at 2.08 Å
S ×2 at 0.2956 0.7703 0.6005; neighbours 4 O at 1.43–1.53 Å
S ×2 at 0.2035 0.7296 0.1005; neighbours 4 O at 1.43–1.53 Å
O ×2 at 0.5681 0.7877 0.5639; neighbours 1 S at 1.47 Å, 1 Fe at 2.02 Å
O ×2 at 0.9313 0.7123 0.0639; neighbours 1 S at 1.47 Å, 1 Fe at 2.02 Å
O ×2 at 0.1077 0.9972 0.5971; neighbours 1 S at 1.48 Å, 1 Fe at 1.98 Å
O ×2 at 0.3913 0.5027 0.0971; neighbours 1 S at 1.48 Å, 1 Fe at 1.98 Å
O ×2 at 0.1748 0.6239 0.5334; neighbours 1 S at 1.53 Å, 2 Fe at 2.08–2.13 Å
O ×2 at 0.3251 0.8760 0.0334; neighbours 1 S at 1.53 Å, 2 Fe at 2.08–2.13 Å
O ×2 at 0.3144 0.6718 0.6910; neighbours 1 S at 1.43 Å
O ×2 at 0.1838 0.8280 0.1910; neighbours 1 S at 1.43 Å
Volume 105.6 Å³ per formula unit, formation energy -0.906 eV/atom

### TmMn6Sn6
Space group P6/mmm (No. 191), 13 atoms in the conventional cell
Cell: a = 5.463 Å, c = 8.954 Å
Tm ×1 at 0.0000 0.0000 0.0000; neighbours 8 Sn at 3.00–3.15 Å, 12 Mn at 3.52 Å
Mn ×6 at 0.0000 0.5000 0.7524; neighbours 6 Sn at 2.72–2.84 Å, 4 Mn at 2.73 Å, 2 Tm at 3.52 Å
Sn ×2 at 0.6667 0.3333 0.5000; neighbours 6 Mn at 2.76 Å, 3 Sn at 3.15 Å
Sn ×2 at 0.0000 0.0000 0.3351; neighbours 6 Mn at 2.84 Å, 1 Sn at 2.95 Å, 1 Tm at 3.00 Å
Sn ×2 at 0.3333 0.6667 0.0000; neighbours 6 Mn at 2.72 Å, 3 Tm at 3.15 Å, 3 Sn at 3.15 Å
Volume 231.4 Å³ per formula unit, formation energy -0.237 eV/atom
Same arrangement of atoms: SmMn6Sn6, DyMn6Sn6, YMn6Sn6, ErMn6Sn6

### ZrAs
Space group Fm-3m (No. 225), 8 atoms in the conventional cell
Cell: a = 5.416 Å
Zr ×4 at 0.0000 0.0000 0.5000; neighbours 6 As at 2.71 Å, 12 Zr at 3.83 Å
As ×4 at 0.5000 0.5000 0.0000; neighbours 6 Zr at 2.71 Å
Volume 39.7 Å³ per formula unit, formation energy -1.265 eV/atom
Same arrangement of atoms: TbTe, LuTe, UBi, NdP

### TbZr6P9O36
Space group P-3c1 (No. 165), 104 atoms in the conventional cell
Cell: a = 8.826 Å, c = 22.553 Å
Tb ×2 at 0.0000 0.0000 0.0000; neighbours 6 O at 2.34 Å
Zr ×4 at 0.3333 0.6667 0.0306; neighbours 6 O at 2.04–2.09 Å
Zr ×4 at 0.0000 0.0000 0.1492; neighbours 6 O at 1.98–2.21 Å
Zr ×4 at 0.3333 0.6667 0.3121; neighbours 6 O at 2.04–2.08 Å
P ×12 at 0.3746 0.3201 0.0788; neighbours 4 O at 1.51–1.57 Å
P ×6 at 0.2922 0.0000 0.2500; neighbours 4 O at 1.50–1.54 Å
O ×12 at 0.4581 0.2982 0.0229; neighbours 1 P at 1.52 Å, 1 Zr at 2.09 Å
O ×12 at 0.3667 0.4881 0.0780; neighbours 1 P at 1.52 Å, 1 Zr at 2.04 Å
O ×12 at 0.1817 0.1624 0.0786; neighbours 1 P at 1.57 Å, 1 Zr at 2.21 Å, 1 Tb at 2.34 Å
O ×12 at 0.0296 0.2040 0.1956; neighbours 1 P at 1.54 Å, 1 Zr at 1.98 Å
O ×12 at 0.4655 0.3116 0.1343; neighbours 1 P at 1.51 Å, 1 Zr at 2.08 Å
O ×12 at 0.4689 0.1598 0.2409; neighbours 1 P at 1.50 Å, 1 Zr at 2.04 Å
Volume 760.8 Å³ per formula unit, formation energy -3.097 eV/atom
Same arrangement of atoms: DyZr6P9O36, NdZr6P9O36, GdZr6P9O36, HoZr6P9O36

### V2PO5
Space group C2/c (No. 15), 32 atoms in the conventional cell
Cell: a = 7.566 Å, b = 7.608 Å, c = 7.187 Å, β = 121.37 °
V ×4 at 0.0000 0.5000 0.0000; neighbours 6 O at 1.98–2.06 Å, 2 V at 2.68 Å
V ×4 at 0.7500 0.7500 0.0000; neighbours 6 O at 2.09–2.10 Å, 2 V at 2.68 Å
P ×4 at 0.0000 0.8752 0.7500; neighbours 4 O at 1.53 Å
O ×4 at 0.5000 0.8916 0.7500; neighbours 4 V at 1.98–2.10 Å
O ×8 at 0.6886 0.5043 0.3718; neighbours 1 P at 1.53 Å, 2 V at 2.03–2.09 Å
O ×8 at 0.5360 0.7426 0.1004; neighbours 1 P at 1.53 Å, 2 V at 2.06–2.09 Å
Volume 88.3 Å³ per formula unit, formation energy -2.540 eV/atom

### IrZn
Space group P-6m2 (No. 187), 2 atoms in the conventional cell
Cell: a = 2.761 Å, c = 4.182 Å
Zn ×1 at 0.6667 0.3333 0.5000; neighbours 6 Ir at 2.63 Å, 6 Zn at 2.76 Å
Ir ×1 at 0.0000 0.0000 0.0000; neighbours 6 Zn at 2.63 Å, 6 Ir at 2.76 Å
Volume 27.6 Å³ per formula unit, formation energy -0.197 eV/atom
Same arrangement of atoms: ReGa, RuRh, MoRu, SrYb

### Ho2Ti2O7
Space group Fd-3m (No. 227), 88 atoms in the conventional cell, origin choice 2
Cell: a = 10.043 Å
Ho ×16 at 0.0000 0.7500 0.7500; neighbours 8 O at 2.17–2.46 Å
Ti ×16 at 0.7500 0.7500 0.5000; neighbours 6 O at 1.95 Å
O ×48 at 0.9195 0.1250 0.6250; neighbours 2 Ti at 1.95 Å, 2 Ho at 2.46 Å
O ×8 at 0.8750 0.8750 0.8750; neighbours 4 Ho at 2.17 Å
Volume 126.6 Å³ per formula unit, formation energy -3.650 eV/atom
Same arrangement of atoms: Lu2Zr2O7, Co2Y2O7, Tb2Ti2O7, Hg2Pt2O7

### Mg2In3TiS8
Space group R-3m (No. 166), 42 atoms in the conventional cell
Cell: a = 7.545 Å, c = 18.249 Å
Mg ×6 at 0.0000 0.0000 0.1240; neighbours 4 S at 2.44 Å
Ti ×3 at 0.0000 0.0000 0.5000; neighbours 6 S at 2.52 Å
In ×9 at 0.6667 0.8333 0.3333; neighbours 6 S at 2.58–2.61 Å
S ×18 at 0.6427 0.8213 0.0845; neighbours 1 Mg at 2.44 Å, 1 Ti at 2.52 Å, 2 In at 2.61 Å
S ×6 at 0.3333 0.6667 0.4090; neighbours 1 Mg at 2.44 Å, 3 In at 2.58 Å
Volume 300.0 Å³ per formula unit, formation energy −1.152 eV/atom

### BeVRh2
Space group I4/mmm (No. 139), 8 atoms in the conventional cell
Cell: a = 3.970 Å, c = 6.197 Å
Be ×2 at 0.0000 0.0000 0.0000; neighbours 8 Rh at 2.52 Å, 6 V at 2.81–3.10 Å
V ×2 at 0.5000 0.5000 0.0000; neighbours 8 Rh at 2.52 Å, 6 Be at 2.81–3.10 Å
Rh ×4 at 0.5000 0.0000 0.7500; neighbours 4 Be at 2.52 Å, 4 V at 2.52 Å, 6 Rh at 2.81–3.10 Å
Volume 48.8 Å³ per formula unit, formation energy −0.505 eV/atom

Relaxed crystal structure (±0.03 eV per atom)

Li5InTi7P12O48
Space group P1 (No. 1), 73 atoms in the conventional cell
Cell: a = 8.475 Å, b = 8.480 Å, c = 14.769 Å, α = 90.30 °, β = 106.60 °, γ = 119.41 °
Li: neighbours 4 to 6 O at 2.08–2.48 Å
Ti: neighbours 6 O at 1.84–2.04 Å
In: neighbours 6 O at 2.03–2.18 Å
P: neighbours 4 O at 1.50–1.56 Å
O: neighbours 1 P at 1.50–1.56 Å, 0 to 1 Ti at 1.84–2.04 Å, 0 to 2 Li at 2.08–2.48 Å, 0 to 1 In at 2.03–2.18 Å
Volume 872.6 Å³ per formula unit, formation energy -202.53 eV per formula unit

Relaxed crystal structure (±0.05 eV/atom)

### Ti3In
Space group I4/mmm (No. 139), 8 atoms in the conventional cell
Cell: a = 4.049 Å, c = 8.767 Å
Ti ×4 at 0.0000 0.5000 0.2500; neighbours 8 Ti at 2.86–2.98 Å, 4 In at 2.98 Å
Ti ×2 at 0.0000 0.0000 0.5000; neighbours 4 In at 2.86 Å, 8 Ti at 2.98 Å
In ×2 at 0.0000 0.0000 0.0000; neighbours 12 Ti at 2.86–2.98 Å
Volume 71.9 Å³ per formula unit, formation energy -0.199 eV/atom
Same arrangement of atoms: PtCd3, Ru3Cu, LiYb3, MgTi3

Crystal structures of Ti2NiIn (±0.6 kcal/mol)

A) F-43m, 64.5 Å³ per formula unit, energy above the lowest 3.4 kcal/mol; a = 6.365 Å
   Ti (0.000, 0.500, 0.500): 4 Ti at 2.76 Å, 4 In at 2.76 Å, 6 Ni at 3.18 Å
   Ti (0.750, 0.750, 0.250): 4 Ni at 2.76 Å, 4 Ti at 2.76 Å, 6 In at 3.18 Å
   In (0.250, 0.250, 0.750): 10 Ti at 2.76–3.18 Å, 4 Ni at 2.76 Å
   Ni (0.000, 0.500, 0.000): 4 In at 2.76 Å, 10 Ti at 2.76–3.18 Å
B) Fm-3m, 65.3 Å³ per formula unit, energy above the lowest 0.0 kcal/mol; a = 6.392 Å
   Ti (0.750, 0.750, 0.250): 4 Ni at 2.77 Å, 4 In at 2.77 Å, 6 Ti at 3.20 Å
   In (0.500, 0.500, 0.000): 8 Ti at 2.77 Å, 6 Ni at 3.20 Å
   Ni (0.000, 0.000, 0.500): 8 Ti at 2.77 Å, 6 In at 3.20 Å

Crystal structures of InVO4 (±0.9 kcal/mol)

a) C2/m, 82.0 Å³ per formula unit, energy above the lowest 3.2 kcal/mol; a = 10.272 Å, b = 9.402 Å, c = 7.031 Å, β = 104.8 °
   V: 4 O at 1.66–1.86 Å
   In: 6 O at 2.08–2.24 Å
   O: 1 V at 1.66–1.86 Å, 1 to 3 In at 2.08–2.24 Å

b) Cmcm, 80.0 Å³ per formula unit, energy above the lowest 0.0 kcal/mol; a = 5.732 Å, b = 8.495 Å, c = 6.571 Å
   V: 4 O at 1.66–1.78 Å
   In: 6 O at 2.15 Å
   O: 1 V at 1.66–1.78 Å, 1 to 2 In at 2.15 Å

c) P2/c, 65.0 Å³ per formula unit, energy above the lowest 6.2 kcal/mol; a = 4.723 Å, b = 5.586 Å, c = 4.931 Å, β = 92.4 °
   V: 6 O at 1.73–2.08 Å
   In: 8 O at 2.06–2.92 Å
   O: 1 to 2 V at 1.73–2.08 Å, 2 In at 2.06–2.92 Å

Crystal structures of In2WO6 (±1.4 kcal/mol)

1) Pbca, 106.1 Å³ per formula unit, relative energy 3.4 kcal/mol; a = 5.367 Å, b = 15.557 Å, c = 10.170 Å
   In: 7 O at 2.10–2.59 Å
   W: 6 O at 1.78–2.13 Å
   O: 0 to 2 W at 1.78–2.13 Å, 2 to 4 In at 2.10–2.59 Å
2) P2_12_12_1, 109.1 Å³ per formula unit, relative energy 1.4 kcal/mol; a = 4.798 Å, b = 8.825 Å, c = 10.302 Å
   In: 6 O at 2.05–2.36 Å
   W: 6 O at 1.88–1.95 Å
   O: 1 W at 1.88–1.95 Å, 2 In at 2.05–2.36 Å
3) P2/c, 107.0 Å³ per formula unit, relative energy 2.5 kcal/mol; a = 7.316 Å, b = 5.089 Å, c = 11.602 Å, β = 97.9 °
   In: 6 to 8 O at 2.08–2.79 Å
   W: 6 O at 1.79–2.22 Å
   O: 1 W at 1.79–2.22 Å, 2 to 3 In at 2.08–2.79 Å
4) P2_12_12_1, 108.6 Å³ per formula unit, relative energy 0.0 kcal/mol; a = 4.799 Å, b = 8.867 Å, c = 20.420 Å
   In: 6 O at 2.07–2.31 Å
   W: 6 O at 1.88–1.96 Å
   O: 1 W at 1.88–1.96 Å, 2 In at 2.07–2.31 Å

Relaxed crystal structures (±3 kJ/mol per atom)

Ba3In2WO9
Space group Immm (No. 71), 60 atoms in the conventional cell
Cell: a = 5.851 Å, b = 8.276 Å, c = 17.569 Å
Ba ×8; neighbours 12 O at 2.80–3.00 Å
Ba ×4; neighbours 12 O at 2.87–3.03 Å
In ×4; neighbours 6 O at 2.06–2.22 Å
In ×2; neighbours 6 O at 2.01–2.24 Å
In ×2; neighbours 6 O at 2.12 Å
W ×4; neighbours 6 O at 1.90–1.94 Å
O ×8; neighbours 1 W at 1.92 Å, 1 In at 2.22 Å, 4 Ba at 2.93–3.03 Å
O ×4; neighbours 2 In at 2.01–2.13 Å, 4 Ba at 2.85–2.93 Å
O ×8; neighbours 1 W at 1.90 Å, 1 In at 2.24 Å, 4 Ba at 2.94–3.03 Å
O ×8; neighbours 2 In at 2.06–2.12 Å, 4 Ba at 2.80–2.87 Å
O ×8; neighbours 1 W at 1.94 Å, 1 In at 2.16 Å, 4 Ba at 2.95–3.00 Å
Volume 212.7 Å³ per formula unit, formation energy −3857 kJ/mol

BaYInWO6
Space group P4_2/mmc (No. 131), 20 atoms in the conventional cell
Cell: a = 5.890 Å, c = 8.344 Å
Ba ×2; neighbours 12 O at 2.91–2.95 Å
Y ×2; neighbours 6 O at 2.24 Å
In ×2; neighbours 4 O at 2.95 Å
W ×2; neighbours 6 O at 1.92 Å
O ×4; neighbours 1 W at 1.92 Å, 1 Y at 2.25 Å, 2 In at 2.95 Å, 2 Ba at 2.95 Å
O ×8; neighbours 1 W at 1.92 Å, 1 Y at 2.24 Å, 2 Ba at 2.91 Å
Volume 144.7 Å³ per formula unit, formation energy −2649 kJ/mol

Crystal structures of MgIn6WO12 (±13 kJ/mol)

a) P-1, 247.3 Å³ per formula unit, relative energy 0.0 kJ/mol; a = 6.262 Å, b = 6.278 Å, c = 6.301 Å, α = 92.3 °, β = 91.9 °, γ = 91.8 °
   Mg: 6 O at 2.04–2.07 Å
   In: 6 O at 2.11–2.32 Å
   W: 6 O at 2.02–2.06 Å
   O: 0 to 1 Mg at 2.04–2.07 Å, 3 In at 2.11–2.32 Å, 0 to 1 W at 2.02–2.06 Å
b) P1, 247.8 Å³ per formula unit, relative energy 85.0 kJ/mol; a = 6.260 Å, b = 6.283 Å, c = 6.305 Å, α = 91.1 °, β = 91.3 °, γ = 90.9 °
   Mg: 6 O at 2.09–2.14 Å
   In: 6 O at 2.08–2.60 Å
   W: 6 O at 1.95–2.13 Å
   O: 2 to 4 In at 2.08–2.60 Å, 0 to 1 Mg at 2.09–2.14 Å, 0 to 1 W at 1.95–2.13 Å